## Relaxed crystal structures (computed, from a machine-learned potential, ±0.05 eV/atom)

### HfTa5B4
Space group P4/m (No. 83), 10 atoms in the conventional cell
Cell: a = 6.220 Å, c = 3.295 Å
Hf ×1 at 0.5000 0.5000 0.0000; neighbours 4 B at 2.54 Å, 8 Ta at 2.84 Å, 2 Hf at 3.30 Å
Ta ×4 at 0.1728 0.6789 0.5000; neighbours 6 B at 2.43–2.52 Å, 9 Ta at 2.80–3.30 Å, 2 Hf at 2.84 Å
Ta ×1 at 0.0000 0.0000 0.0000; neighbours 4 B at 2.53 Å, 10 Ta at 2.80–3.30 Å
B ×4 at 0.6081 0.1064 0.0000; neighbours 1 B at 1.89 Å, 7 Ta at 2.43–2.53 Å, 1 Hf at 2.54 Å
Volume 127.5 Å³ per formula unit, formation energy -0.664 eV/atom

---

### HfTaB2
Space group Amm2 (No. 38), 8 atoms in the conventional cell
Cell: a = 3.159 Å, b = 3.368 Å, c = 8.983 Å
Hf ×2 at 0.0000 0.0000 0.8531; neighbours 7 B at 2.46–2.63 Å, 6 Ta at 2.99–3.04 Å, 4 Hf at 3.16–3.37 Å
Ta ×2 at 0.5000 0.5000 0.6421; neighbours 7 B at 2.42–2.76 Å, 6 Hf at 2.99–3.04 Å, 4 Ta at 3.16–3.37 Å
B ×2 at 0.0000 0.0000 0.5605; neighbours 2 B at 1.87 Å, 4 Ta at 2.42 Å, 3 Hf at 2.51–2.63 Å
B ×2 at 0.5000 0.5000 0.9489; neighbours 2 B at 1.87 Å, 3 Ta at 2.42–2.76 Å, 4 Hf at 2.46 Å
Volume 47.8 Å³ per formula unit, formation energy -0.852 eV/atom

---

### HfTiB4
Space group P6/mmm (No. 191), 6 atoms in the conventional cell
Cell: a = 3.081 Å, c = 6.685 Å
Hf ×1 at 0.0000 0.0000 0.0000; neighbours 12 B at 2.50 Å, 6 Hf at 3.08 Å, 2 Ti at 3.34 Å
Ti ×1 at 0.0000 0.0000 0.5000; neighbours 12 B at 2.38 Å, 6 Ti at 3.08 Å, 2 Hf at 3.34 Å
B ×4 at 0.3333 0.6667 0.7376; neighbours 3 B at 1.78 Å, 3 Ti at 2.38 Å, 3 Hf at 2.50 Å
Volume 54.9 Å³ per formula unit, formation energy -1.057 eV/atom

---

### Hf9W4B
Space group P6_3/mmc (No. 194), 28 atoms in the conventional cell
Cell: a = 8.546 Å, c = 8.494 Å
Hf ×6 at 0.0807 0.5404 0.7500; neighbours 2 W at 2.86 Å, 1 B at 3.06 Å, 10 Hf at 3.15–3.24 Å
Hf ×12 at 0.4063 0.2032 0.5564; neighbours 1 B at 2.53 Å, 4 W at 2.94–3.08 Å, 9 Hf at 3.15–3.34 Å
B ×2 at 0.6667 0.3333 0.7500; neighbours 9 Hf at 2.53–3.06 Å
W ×2 at 0.0000 0.0000 0.5000; neighbours 6 W at 2.68 Å, 6 Hf at 3.05 Å
W ×6 at 0.7781 0.8891 0.7500; neighbours 4 W at 2.68–2.84 Å, 8 Hf at 2.86–3.08 Å
Volume 268.6 Å³ per formula unit, formation energy -0.160 eV/atom

---

### HfZrB4
Space group Pmmm (No. 47), 6 atoms in the conventional cell
Cell: a = 3.147 Å, b = 3.493 Å, c = 5.452 Å
Hf ×1 at 0.5000 0.5000 0.0000; neighbours 12 B at 2.52 Å, 4 Hf at 3.15–3.49 Å, 4 Zr at 3.15 Å
Zr ×1 at 0.0000 0.5000 0.5000; neighbours 12 B at 2.52 Å, 4 Zr at 3.15–3.49 Å, 4 Hf at 3.15 Å
B ×2 at 0.5000 0.0000 0.6677; neighbours 3 B at 1.82 Å, 2 Hf at 2.52 Å, 4 Zr at 2.52 Å
B ×2 at 0.0000 0.0000 0.1657; neighbours 3 B at 1.81 Å, 4 Hf at 2.52 Å, 2 Zr at 2.52 Å
Volume 59.9 Å³ per formula unit, formation energy -1.082 eV/atom

---

### HgB6
Space group Pm-3m (No. 221), 7 atoms in the conventional cell
Cell: a = 4.164 Å
Hg ×1 at 0.5000 0.5000 0.5000
B ×6 at 0.6992 0.0000 0.0000; neighbours 5 B at 1.66–1.77 Å
Volume 72.2 Å³ per formula unit, formation energy 0.433 eV/atom